Relaxed crystal structures (calculated, from a machine-learned potential, ±0.05 eV per atom)

### ZrN2
Space group Immm (No. 71), 6 atoms in the conventional cell
Cell: a = 3.664 Å, b = 4.140 Å, c = 4.311 Å
Zr ×2; neighbours 8 N at 2.26–2.28 Å
N ×4; neighbours 1 N at 1.51 Å, 4 Zr at 2.26–2.28 Å
Volume 32.7 Å³ per formula unit, formation energy -2.42 eV per formula unit

### Li3Cr5O8
Space group C2/m (No. 12), 64 atoms in the conventional cell
Cell: a = 10.219 Å, b = 5.821 Å, c = 10.418 Å, β = 111.20 °
Li ×8; neighbours 6 O at 2.12–2.29 Å
Li ×4; neighbours 6 O at 2.10–2.28 Å
Cr ×2; neighbours 6 O at 2.01–2.12 Å
Cr ×4; neighbours 6 O at 2.00–2.02 Å
Cr ×2; neighbours 6 O at 2.01 Å
Cr ×2; neighbours 6 O at 2.02 Å
Cr ×4; neighbours 6 O at 2.03–2.28 Å
Cr ×2; neighbours 6 O at 2.00–2.03 Å
Cr ×4; neighbours 6 O at 2.01 Å
O ×4; neighbours 3 Cr at 2.01 Å, 3 Li at 2.12–2.21 Å
O ×4; neighbours 3 Cr at 2.00 Å, 3 Li at 2.13–2.28 Å
O ×8; neighbours 4 Cr at 2.02–2.12 Å, 2 Li at 2.10–2.19 Å
O ×8; neighbours 4 Cr at 2.01–2.07 Å, 2 Li at 2.13–2.29 Å
O ×4; neighbours 4 Cr at 2.01–2.24 Å, 2 Li at 2.12 Å
O ×4; neighbours 4 Cr at 2.00–2.28 Å, 2 Li at 2.13 Å
Volume 144.4 Å³ per formula unit, formation energy -35.44 eV per formula unit

### YbPdAs
Space group P-62m (No. 189), 9 atoms in the conventional cell
Cell: a = 6.940 Å, c = 3.979 Å
Yb ×3; neighbours 5 As at 2.84–2.89 Å, 6 Pd at 3.06–3.18 Å, 6 Yb at 3.64–3.98 Å
As ×2; neighbours 3 Pd at 2.63 Å, 6 Yb at 2.89 Å
As ×1; neighbours 6 Pd at 2.66 Å, 3 Yb at 2.84 Å
Pd ×3; neighbours 4 As at 2.63–2.66 Å, 6 Yb at 3.06–3.18 Å, 2 Pd at 3.06 Å
Volume 55.3 Å³ per formula unit, formation energy -3.33 eV per formula unit

* * *

Na7ZnIn3P6O24
Space group P1 (No. 1), 123 atoms in the conventional cell
Cell: a = 8.982 Å, b = 8.988 Å, c = 21.635 Å, α = 89.71 °, β = 89.76 °, γ = 60.08 °
Na: neighbours 6 to 8 O at 2.31–3.03 Å
Zn: neighbours 6 O at 2.01–2.31 Å
In: neighbours 6 O at 2.04–2.19 Å
P: neighbours 4 O at 1.51–1.56 Å
O: neighbours 1 P at 1.51–1.56 Å, 0 to 1 Zn at 2.01–2.31 Å, 1 to 3 Na at 2.31–3.03 Å, 0 to 1 In at 2.04–2.19 Å
Volume 504.6 Å³ per formula unit, formation energy -100.29 eV per formula unit

MnH6S4O16
Space group P2_1/c (No. 14), 54 atoms in the conventional cell
Cell: a = 5.147 Å, b = 15.344 Å, c = 7.841 Å, β = 104.91 °
Mn ×2 at 0.5000 0.0000 0.5000; neighbours 6 O at 2.12–2.18 Å
H ×4 at 0.3398 0.7296 0.2040; neighbours 1 O at 1.00 Å
H ×4 at 0.9419 0.7401 0.3613; neighbours 1 O at 1.00 Å
H ×4 at 0.2215 0.0230 0.9098; neighbours 1 O at 0.99 Å
S ×4 at 0.6343 0.8308 0.2499; neighbours 4 O at 1.43–1.53 Å
S ×4 at 0.0816 0.9143 0.7463; neighbours 4 O at 1.44–1.55 Å
O ×4 at 0.8690 0.1782 0.2138; neighbours 1 S at 1.46 Å
O ×4 at 0.2044 0.5571 0.1097; neighbours 1 S at 1.44 Å, 1 Mn at 2.12 Å
O ×4 at 0.7986 0.5641 0.2080; neighbours 1 S at 1.45 Å, 1 Mn at 2.17 Å
O ×4 at 0.2263 0.5413 0.4222; neighbours 1 H at 0.99 Å, 1 S at 1.55 Å
O ×4 at 0.4743 0.6138 0.8296; neighbours 1 S at 1.43 Å, 1 Mn at 2.18 Å
O ×4 at 0.7803 0.6300 0.6381; neighbours 1 S at 1.43 Å
O ×4 at 0.8243 0.7171 0.9034; neighbours 1 H at 1.00 Å, 1 S at 1.53 Å
O ×4 at 0.4579 0.7395 0.6397; neighbours 1 H at 1.00 Å, 1 S at 1.53 Å
Volume 299.2 Å³ per formula unit, formation energy -38.67 eV per formula unit

MgWF6
Space group P-1 (No. 2), 8 atoms in the conventional cell
Cell: a = 5.172 Å, b = 5.177 Å, c = 5.469 Å, α = 62.34 °, β = 62.11 °, γ = 60.58 °
Mg ×1 at 0.5000 0.5000 0.5000; neighbours 6 F at 1.95–1.98 Å
W ×1 at 0.0000 0.0000 0.0000; neighbours 6 F at 1.95–1.99 Å
F ×2 at 0.2519 0.8530 0.2458; neighbours 1 W at 1.95 Å, 1 Mg at 1.98 Å
F ×2 at 0.6478 0.2393 0.2543; neighbours 1 W at 1.95 Å, 1 Mg at 1.98 Å
F ×2 at 0.1453 0.3606 0.7463; neighbours 1 Mg at 1.95 Å, 1 W at 1.99 Å
Volume 107.4 Å³ per formula unit, formation energy -23.93 eV per formula unit

Zr5CuSn3
Space group P6_3/mcm (No. 193), 18 atoms in the conventional cell
Cell: a = 8.575 Å, c = 5.837 Å
Zr ×4 at 0.3333 0.6667 0.0000; neighbours 8 Zr at 2.92–3.51 Å, 6 Sn at 3.04 Å
Zr ×6 at 0.7341 0.0000 0.7500; neighbours 2 Cu at 2.71 Å, 5 Sn at 2.92–3.09 Å, 10 Zr at 3.51–3.95 Å
Cu ×2 at 0.0000 0.0000 0.0000; neighbours 6 Zr at 2.71 Å, 2 Cu at 2.92 Å
Sn ×6 at 0.3845 0.0000 0.7500; neighbours 9 Zr at 2.92–3.09 Å
Volume 185.8 Å³ per formula unit, formation energy -5.85 eV per formula unit

SrCa7Mn6Cr2O21
Space group P1 (No. 1), 37 atoms in the conventional cell
Cell: a = 7.579 Å, b = 7.586 Å, c = 7.636 Å, α = 90.16 °, β = 90.01 °, γ = 90.48 °
Sr ×1 at 0.7464 0.2621 0.2580; neighbours 10 O at 2.47–3.32 Å
Ca ×1 at 0.7154 0.7343 0.2564; neighbours 10 O at 2.30–3.12 Å
Ca ×1 at 0.7616 0.2636 0.7461; neighbours 9 O at 2.28–3.02 Å
Ca ×1 at 0.7099 0.7277 0.7342; neighbours 10 O at 2.41–3.12 Å
Ca ×1 at 0.2489 0.2813 0.2555; neighbours 9 O at 2.28–3.08 Å
Ca ×1 at 0.2605 0.7412 0.2754; neighbours 9 O at 2.37–2.95 Å
Ca ×1 at 0.2750 0.2464 0.7420; neighbours 8 O at 2.32–3.02 Å
Ca ×1 at 0.2435 0.7013 0.7460; neighbours 8 O at 2.31–2.89 Å
Mn ×1 at 0.9992 0.5163 0.0014; neighbours 5 O at 1.87–2.11 Å
Mn ×1 at 0.0070 0.0141 0.5022; neighbours 6 O at 1.91–2.49 Å
Mn ×1 at 0.9955 0.5057 0.5013; neighbours 6 O at 1.87–2.00 Å
Mn ×1 at 0.4906 0.4842 0.9957; neighbours 6 O at 1.91–2.02 Å
Mn ×1 at 0.4998 0.9937 0.4986; neighbours 5 O at 1.90–1.95 Å
Mn ×1 at 0.4924 0.5011 0.5022; neighbours 5 O at 1.86–1.93 Å
Cr ×1 at 0.9871 0.9757 0.9984; neighbours 4 O at 1.72–1.79 Å
Cr ×1 at 0.5226 0.9865 0.9955; neighbours 5 O at 1.89–1.99 Å
O ×1 at 0.0968 0.7772 0.0117; neighbours 1 Cr at 1.73 Å, 1 Mn at 2.11 Å, 2 Ca at 2.38 Å
O ×1 at 0.9535 0.2622 0.5086; neighbours 2 Mn at 1.87–1.93 Å, 3 Ca at 2.32–3.02 Å, 1 Sr at 2.47 Å
O ×1 at 0.0456 0.7651 0.4992; neighbours 2 Mn at 1.91–2.00 Å, 4 Ca at 2.37–3.12 Å
O ×1 at 0.4908 0.2308 0.0351; neighbours 1 Cr at 1.89 Å, 1 Mn at 1.95 Å, 3 Ca at 2.52–3.02 Å, 1 Sr at 2.59 Å
O ×1 at 0.4698 0.7320 0.9557; neighbours 1 Mn at 1.91 Å, 1 Cr at 1.99 Å, 4 Ca at 2.36–2.96 Å
O ×1 at 0.4611 0.7476 0.5398; neighbours 2 Mn at 1.91 Å, 4 Ca at 2.31–2.90 Å
O ×1 at 0.7596 0.9123 0.9968; neighbours 2 Cr at 1.79–1.89 Å, 2 Ca at 2.42–2.47 Å, 1 Sr at 3.32 Å
O ×1 at 0.7519 0.4936 0.0246; neighbours 2 Mn at 1.89–1.99 Å, 1 Sr at 2.51 Å, 3 Ca at 2.56–2.86 Å
O ×1 at 0.7556 0.9741 0.4847; neighbours 2 Mn at 1.93–1.95 Å, 3 Ca at 2.53–2.96 Å, 1 Sr at 2.79 Å
O ×1 at 0.7447 0.5282 0.4751; neighbours 2 Mn at 1.92 Å, 3 Ca at 2.30–2.89 Å, 1 Sr at 2.61 Å
O ×1 at 0.2332 0.4456 0.9687; neighbours 2 Mn at 1.87–1.98 Å, 3 Ca at 2.32–2.58 Å
O ×1 at 0.2580 0.0669 0.4885; neighbours 2 Mn at 1.92–1.94 Å, 3 Ca at 2.37–2.95 Å
O ×1 at 0.2433 0.4614 0.5281; neighbours 2 Mn at 1.92 Å, 4 Ca at 2.33–2.87 Å
O ×1 at 0.0202 0.0968 0.1868; neighbours 1 Cr at 1.72 Å, 1 Ca at 2.28 Å, 1 Mn at 2.49 Å, 1 Sr at 2.49 Å
O ×1 at 0.0267 0.5026 0.2520; neighbours 2 Mn at 1.92 Å, 3 Ca at 2.39–2.95 Å, 1 Sr at 2.79 Å
O ×1 at 0.0205 0.0819 0.7996; neighbours 1 Cr at 1.74 Å, 1 Mn at 2.33 Å, 2 Ca at 2.33–2.44 Å
O ×1 at 0.9614 0.5282 0.7517; neighbours 2 Mn at 1.93 Å, 3 Ca at 2.45–2.50 Å
O ×1 at 0.4912 0.9568 0.2472; neighbours 1 Mn at 1.94 Å, 1 Cr at 1.95 Å, 3 Ca at 2.39–3.08 Å, 1 Sr at 3.01 Å
O ×1 at 0.4696 0.5104 0.2579; neighbours 2 Mn at 1.88–2.02 Å, 3 Ca at 2.37–2.51 Å, 1 Sr at 2.83 Å
O ×1 at 0.5168 0.0458 0.7421; neighbours 1 Mn at 1.90 Å, 1 Cr at 1.99 Å, 3 Ca at 2.39–2.83 Å
O ×1 at 0.5244 0.4453 0.7372; neighbours 2 Mn at 1.86–2.01 Å, 4 Ca at 2.28–2.89 Å
Volume 439.0 Å³ per formula unit, formation energy -94.96 eV per formula unit

SrCa2I6
Space group C2/c (No. 15), 36 atoms in the conventional cell
Cell: a = 24.978 Å, b = 7.169 Å, c = 8.654 Å, β = 100.58 °
Sr ×4 at 0.0000 0.7005 0.7500; neighbours 6 I at 3.24–3.34 Å
Ca ×8 at 0.1711 0.2325 0.6071; neighbours 6 I at 3.04–3.20 Å
I ×8 at 0.0792 0.5153 0.5329; neighbours 1 Ca at 3.04 Å, 2 Sr at 3.24 Å
I ×8 at 0.1056 0.9930 0.8186; neighbours 2 Ca at 3.17 Å, 1 Sr at 3.34 Å
I ×8 at 0.2253 0.5012 0.8820; neighbours 3 Ca at 3.06–3.20 Å
Volume 380.8 Å³ per formula unit, formation energy -16.35 eV per formula unit